## Crystal structures (calculated, machine-learned potential, ±0.7 kcal/mol per atom)

LiMg14FeO16
Space group P4/mmm (No. 123), 32 atoms in the conventional cell
Cell: a = 8.376 Å, c = 4.174 Å
Li ×1 at 0.5000 0.5000 0.0000; neighbours 6 O at 2.09–2.18 Å
Mg ×2 at 0.0000 0.5000 0.0000; neighbours 6 O at 2.01–2.17 Å
Mg ×4 at 0.0000 0.2553 0.5000; neighbours 6 O at 2.05–2.14 Å
Mg ×4 at 0.5000 0.2575 0.5000; neighbours 6 O at 2.03–2.16 Å
Mg ×4 at 0.2573 0.2573 0.0000; neighbours 6 O at 2.04–2.16 Å
Fe ×1 at 0.0000 0.0000 0.0000; neighbours 6 O at 2.02–2.09 Å
O ×4 at 0.2408 0.0000 0.0000; neighbours 1 Fe at 2.02 Å, 5 Mg at 2.09–2.17 Å
O ×4 at 0.2402 0.5000 0.0000; neighbours 5 Mg at 2.01–2.09 Å, 1 Li at 2.18 Å
O ×4 at 0.2481 0.2481 0.5000; neighbours 6 Mg at 2.08–2.11 Å
O ×1 at 0.0000 0.0000 0.5000; neighbours 2 Fe at 2.09 Å, 4 Mg at 2.14 Å
O ×2 at 0.0000 0.5000 0.5000; neighbours 6 Mg at 2.05–2.16 Å
O ×1 at 0.5000 0.5000 0.5000; neighbours 4 Mg at 2.03 Å, 2 Li at 2.09 Å
Volume 292.9 Å³ per formula unit, formation energy −2188 kcal/mol

---

Mg6CoSiO8
Space group Amm2 (No. 38), 32 atoms in the conventional cell
Cell: a = 8.284 Å, b = 6.111 Å, c = 6.013 Å
Mg ×2 at 0.0000 0.0000 0.5037; neighbours 6 O at 2.10–2.14 Å
Mg ×2 at 0.5000 0.0000 0.5144; neighbours 6 O at 2.04–2.25 Å
Mg ×8 at 0.7578 0.2512 0.2530; neighbours 6 O at 2.01–2.18 Å
Co ×2 at 0.0000 0.0000 0.0092; neighbours 6 O at 2.14–2.29 Å
Si ×2 at 0.5000 0.0000 0.0286; neighbours 4 O at 1.69–1.86 Å
O ×4 at 0.7235 0.0000 0.9993; neighbours 1 Si at 1.86 Å, 4 Mg at 2.14–2.18 Å, 1 Co at 2.29 Å
O ×4 at 0.7461 0.0000 0.5027; neighbours 6 Mg at 2.04–2.15 Å
O ×4 at 0.0000 0.2523 0.2559; neighbours 4 Mg at 2.01–2.14 Å, 2 Co at 2.14 Å
O ×4 at 0.5000 0.7121 0.7082; neighbours 1 Si at 1.69 Å, 4 Mg at 2.11–2.25 Å
Volume 152.2 Å³ per formula unit, formation energy −953 kcal/mol

---

Li3VF5
Space group P2_1/c (No. 14), 36 atoms in the conventional cell
Cell: a = 8.295 Å, b = 6.244 Å, c = 7.317 Å, β = 90.86 °
Li ×4 at 0.9967 0.3858 0.6649; neighbours 5 F at 1.84–2.06 Å
Li ×4 at 0.2586 0.7320 0.5948; neighbours 6 F at 1.91–2.20 Å
Li ×4 at 0.5003 0.9874 0.6714; neighbours 4 F at 1.78–1.90 Å
V ×4 at 0.2572 0.2099 0.8995; neighbours 6 F at 2.04–2.09 Å
F ×4 at 0.9947 0.7080 0.6027; neighbours 4 Li at 2.03–2.20 Å, 1 V at 2.09 Å
F ×4 at 0.2319 0.3975 0.6635; neighbours 2 Li at 1.95–2.16 Å, 2 V at 2.06–2.09 Å
F ×4 at 0.2248 0.8890 0.8366; neighbours 3 Li at 1.84–2.05 Å, 1 V at 2.07 Å
F ×4 at 0.3304 0.4994 0.0014; neighbours 3 Li at 1.87–1.91 Å, 1 V at 2.04 Å
F ×4 at 0.4995 0.6890 0.6559; neighbours 3 Li at 1.78–2.06 Å, 1 V at 2.07 Å
Volume 94.7 Å³ per formula unit, formation energy −630 kcal/mol